# Dy2SO2 polymorphs (computed, from a machine-learned potential, ±3 kJ/mol)

1) P6_3/mmc, 81.5 Å³ per formula unit, relative energy 7.6 kJ/mol; a = 3.765 Å, c = 13.277 Å
   Dy (0.333, 0.667, 0.892): 4 O at 2.25–2.30 Å, 3 S at 2.88 Å
   S (0.000, 0.000, 0.250): 6 Dy at 2.88 Å
   O (0.333, 0.667, 0.065): 4 Dy at 2.25–2.30 Å

2) P-3m1, 81.1 Å³ per formula unit, relative energy 0.0 kJ/mol; a = 3.779 Å, c = 6.561 Å
   Dy (0.667, 0.333, 0.718): 4 O at 2.26–2.28 Å, 3 S at 2.86 Å
   S (0.000, 0.000, 0.000): 6 Dy at 2.86 Å
   O (0.667, 0.333, 0.370): 4 Dy at 2.26–2.28 Å

---

# Dy2Sb2O7 polymorphs (±7 kJ/mol)

a) Imma, 146.2 Å³ per formula unit, relative energy 87.7 kJ/mol; a = 7.285 Å, b = 7.597 Å, c = 10.569 Å
   Dy: 8 O at 2.20–2.81 Å
   Sb: 6 O at 1.97–2.28 Å
   O: 0 to 2 Sb at 1.97–2.28 Å, 2 to 4 Dy at 2.20–2.81 Å

b) P3_1, 147.3 Å³ per formula unit, relative energy 24.0 kJ/mol; a = 7.453 Å, c = 18.369 Å
   Dy: 7 to 8 O at 2.17–2.99 Å
   Sb: 4 to 6 O at 1.93–2.39 Å
   O: 0 to 3 Sb at 1.93–2.39 Å, 1 to 3 Dy at 2.17–2.99 Å

c) Ima2, 142.9 Å³ per formula unit, relative energy 0.0 kJ/mol; a = 7.497 Å, b = 7.087 Å, c = 10.759 Å
   Dy: 7 to 8 O at 2.20–2.68 Å
   Sb: 3 to 6 O at 1.95–2.06 Å
   O: 0 to 2 Sb at 1.95–2.06 Å, 1 to 3 Dy at 2.20–2.68 Å

---

# Dy2SeO2 polymorphs (±7 meV/atom)

A) P-3m1, 85.3 Å³ per formula unit, relative energy 0 meV/atom
   Dy: 4 O at 2.27 Å, 3 Se at 2.94 Å
   Se: 6 Dy at 2.94 Å
   O: 4 Dy at 2.27 Å

B) I4/mmm, 85.9 Å³ per formula unit, relative energy 49 meV/atom
   Dy: 4 O at 2.21 Å, 4 Se at 3.26 Å
   Se: 8 Dy at 3.26 Å
   O: 4 Dy at 2.21 Å

---

# Dy2Zn17 polymorphs (±3 kcal/mol)

a) R-3m, 300.0 Å³ per formula unit, energy above the lowest 0.0 kcal/mol
   Dy: 19 Zn at 3.07–3.43 Å, 1 Dy at 4.31 Å
   Zn: 9 Zn at 2.53–2.85 Å, 3 Dy at 3.19–3.43 Å
   Zn: 13 Zn at 2.61–2.96 Å, 1 Dy at 3.07 Å
   Zn: 10 Zn at 2.57–2.72 Å, 2 Dy at 3.39 Å
   Zn: 10 Zn at 2.57–2.96 Å, 2 Dy at 3.14 Å
b) P6_3/mmc, 300.0 Å³ per formula unit, energy above the lowest 0.1 kcal/mol
   Dy: 18 Zn at 3.11–3.44 Å, 2 Dy at 4.36 Å
   Dy: 20 Zn at 3.06–3.37 Å
   Zn: 10 Zn at 2.58–2.96 Å, 2 Dy at 3.11–3.17 Å
   Zn: 10 Zn at 2.58–2.72 Å, 2 Dy at 3.37 Å
   Zn: 9 Zn at 2.53–2.85 Å, 3 Dy at 3.20–3.44 Å
   Zn: 13 Zn at 2.60–2.96 Å, 1 Dy at 3.06 Å